Mixtures of solids and their lowest-energy products at 0 K (computed)

CdSe + Mo: no products of lower energy found
PdSe2 + Pb → PbSe + PdSe   -0.81 ± 0.15 eV
TiF4 + MnF2: no products of lower energy found

* * *

Crystal structures of CdSeO3 (±7 meV/atom)

1) P2_1/c, 76.6 Å³ per formula unit, relative energy 12 meV/atom
   Cd: 6 O at 2.26–2.40 Å
   Se: 3 O at 1.68–1.70 Å
   O: 1 Se at 1.68–1.70 Å, 2 Cd at 2.26–2.40 Å

2) Pnma, 66.3 Å³ per formula unit, relative energy 0 meV/atom
   Cd: 6 O at 2.27–2.35 Å
   Se: 3 O at 1.70 Å
   O: 1 Se at 1.70 Å, 2 Cd at 2.27–2.35 Å